## Relaxed crystal structures (calculated, ±0.7 kcal/mol per atom)

Ga2O3
Space group C2/c (No. 15), 20 atoms in the conventional cell
Cell: a = 8.172 Å, b = 7.444 Å, c = 4.645 Å, β = 96.69 °
Ga ×8 at 0.2785 0.9427 0.1175; neighbours 2 O at 2.02–2.09 Å, 2 Ga at 2.47 Å
O ×8 at 0.4163 0.7304 0.0214; neighbours 1 O at 1.46 Å, 2 Ga at 2.02–2.09 Å
O ×4 at 0.5000 0.3822 0.7500; neighbours 2 O at 1.46 Å
Volume 70.2 Å³ per formula unit, formation energy -36 kcal/mol

Sr2NdFeO6
Space group Fm-3m (No. 225), 40 atoms in the conventional cell
Cell: a = 8.133 Å
Sr ×8 at 0.2500 0.2500 0.2500; neighbours 12 O at 2.88 Å
Nd ×4 at 0.0000 0.0000 0.5000; neighbours 6 O at 2.22 Å
Fe ×4 at 0.5000 0.0000 0.5000; neighbours 6 O at 1.85 Å
O ×24 at 0.7275 0.0000 0.5000; neighbours 1 Fe at 1.85 Å, 1 Nd at 2.22 Å, 4 Sr at 2.88 Å
Volume 134.5 Å³ per formula unit, formation energy -605 kcal/mol
Same arrangement of atoms: Ba2ErNbO6, K2LiCeI6, Sr2ZrGeO6, TbEu2SnO6

Mg6ZnTiO8
Space group P4/mmm (No. 123), 16 atoms in the conventional cell
Cell: a = 4.230 Å, c = 8.488 Å
Mg ×1 at 0.0000 0.0000 0.5000; neighbours 6 O at 2.11 Å
Mg ×1 at 0.5000 0.5000 0.5000; neighbours 6 O at 2.05–2.11 Å
Mg ×4 at 0.0000 0.5000 0.2534; neighbours 6 O at 2.09–2.15 Å
Ti ×1 at 0.5000 0.5000 0.0000; neighbours 6 O at 2.11–2.20 Å
Zn ×1 at 0.0000 0.0000 0.0000; neighbours 6 O at 2.11–2.14 Å
O ×2 at 0.0000 0.0000 0.2518; neighbours 5 Mg at 2.11 Å, 1 Zn at 2.14 Å
O ×2 at 0.5000 0.5000 0.2590; neighbours 5 Mg at 2.05–2.12 Å, 1 Ti at 2.20 Å
O ×2 at 0.0000 0.5000 0.0000; neighbours 2 Ti at 2.11 Å, 2 Zn at 2.11 Å, 2 Mg at 2.15 Å
O ×2 at 0.0000 0.5000 0.5000; neighbours 6 Mg at 2.09–2.11 Å
Volume 151.8 Å³ per formula unit, formation energy -1039 kcal/mol
Same arrangement of atoms: Mg6CdNiO8, CaMg6CuO8, LiMg6GaO8, Mg6CuCrO8

TmI3
Space group P6_3/mmc (No. 194), 8 atoms in the conventional cell
Cell: a = 10.454 Å, c = 3.937 Å
Tm ×2 at 0.3333 0.6667 0.7500; neighbours 6 I at 3.00 Å
I ×6 at 0.2081 0.4162 0.2500; neighbours 2 Tm at 3.00 Å
Volume 186.3 Å³ per formula unit, formation energy -137 kcal/mol
Same arrangement of atoms: InCl3, HfBr3